## Mixtures of solids and their lowest-energy products at 0 K (computed, machine-learned potential)

Li2O + Ho2O3: no products of lower energy found
40 TlI3 + 24 Ta → 5 Ta3I7 + 9 TaI5 + 40 TlI   -52.79 ± 0.8 eV
ThF4 + CdF2: no products of lower energy found
MnF4 + NbF5: no products of lower energy found
ErF3 + Re: no products of lower energy found
CdO + 2 Li → Cd + Li2O   -3.57 ± 0.08 eV